Relaxed crystal structure (computed, machine-learned potential, ±5 kJ/mol per atom)

Rb3Pm
Space group I4/mmm (No. 139), 8 atoms in the conventional cell
Cell: a = 6.647 Å, c = 13.487 Å
Rb ×4 at 0.5000 0.0000 0.7500; neighbours 8 Rb at 4.70–4.73 Å, 4 Pm at 4.73 Å
Rb ×2 at 0.0000 0.0000 0.5000; neighbours 4 Pm at 4.70 Å, 8 Rb at 4.73 Å
Pm ×2 at 0.5000 0.5000 0.5000; neighbours 12 Rb at 4.70–4.73 Å
Volume 297.9 Å³ per formula unit, formation energy 178 kJ/mol
Same arrangement of atoms: GdY3, TcPt3, K3Ba, Ho3Er